Crystal structure (calculated, machine-learned potential, ±0.03 eV per atom)

### LiEuTcO3
Space group R3m (No. 160), 18 atoms in the conventional cell
Cell: a = 5.464 Å, c = 8.164 Å
Li ×3; neighbours 3 O at 1.82 Å
Eu ×3; neighbours 9 O at 2.44–2.87 Å
Tc ×3; neighbours 6 O at 2.06–2.11 Å
O ×9; neighbours 1 Li at 1.82 Å, 2 Tc at 2.06–2.11 Å, 3 Eu at 2.44–2.87 Å
Volume 70.4 Å³ per formula unit, formation energy -11.08 eV per formula unit
Same arrangement of atoms: LiYbNbO3, LiBaZrO3, KMgMoO3, KMgNbO3